Mixtures of solids and their lowest-energy products at 0 K (calculated, machine-learned potential)

SnBr4 + 2 Ag = 2 AgBr + SnBr2   −14 ± 3 kcal/mol
AgBr + NiBr2: no products of lower energy found
KBr + Cs = K + CsBr   −3 ± 1.4 kcal/mol

* * *

3 SnBr4 + 4 Lu → 3 Sn + 4 LuBr3   -468 ± 9 kcal/mol
Cr2Te3 + 3 Cd → 2 Cr + 3 CdTe   -33 ± 7 kcal/mol
Ac2S3 + Ag2S: no products of lower energy found
4 GaI3 + 3 Th → 4 Ga + 3 ThI4   -265 ± 9 kcal/mol
SmF3 + LiF: no products of lower energy found
Er2S3 + K2S → 2 KErS2   -40 ± 4 kcal/mol
NdCl3 + Bi: no products of lower energy found
YBr3 + Bi: no products of lower energy found
OsCl4 + YbCl3: no products of lower energy found
OsCl4 + 4 K → Os + 4 KCl   -360 ± 4 kcal/mol